T4Er11S22 (C2/m), T = La, Ce, Pr and Sm (calculated, ±0.03 eV/atom)

compound,a (Å),b (Å),c (Å),β (°),T–S distance (Å),energy of formation (eV/atom)
La4Er11S22,38.882,3.957,11.294,91.8,2.93,-2.454
Ce4Er11S22,38.810,3.937,11.263,91.9,2.90,-2.443
Pr4Er11S22,38.762,3.925,11.242,91.9,2.88,-2.430
Sm4Er11S22,38.719,3.908,11.217,91.8,2.85,-2.418